# Lowest-energy products of mixtures of solids, 0 K (computed)

CeBr3 + RhBr3: no products of lower energy found
2 Sm2Te3 + 3 Hf = Hf3Te2 + 4 SmTe   -46 ± 11 kcal/mol
InI3 + AcI3: no products of lower energy found
GaF3 + Ti = Ga + TiF3   -60 ± 2 kcal/mol

---

2 CeBr3 + 3 Ba = 2 Ce + 3 BaBr2   -5.31 ± 0.2 eV
Eu2S3 + 2 Dy2S3 = S + 2 EuDy2S4   -0.27 ± 0.5 eV
SnCl4 + AlCl3: no products of lower energy found
PbSe + RuSe2: no products of lower energy found
SbI3 + 3 K = Sb + 3 KI   -8.91 ± 0.14 eV
HF + NdF3: no products of lower energy found

---

# Bond lengths by coordination number

bond,neighbours,"average length, median (Å)","average length, middle 80% (Å)",crystals,example
Ce–Br,6,2.86,2.85–2.86,12,K2CuCeBr6

---

# Lowest-energy products of mixtures of solids, 0 K

CeBr3 + BaBr2: no products of lower energy found
3 NiF2 + 2 Ho → 3 Ni + 2 HoF3   -341 ± 5 kcal/mol